## Crystal structures (calculated, ±0.05 eV/atom)

Na14La4Nb4Si11SO48
Space group P1 (No. 1), 246 atoms in the conventional cell
Cell: a = 9.203 Å, b = 15.804 Å, c = 22.640 Å, α = 89.94 °, β = 89.88 °, γ = 89.97 °
Na: neighbours 5 to 8 O at 2.19–3.04 Å
La: neighbours 6 to 8 O at 2.28–3.10 Å
Nb: neighbours 6 O at 1.83–2.30 Å
Si: neighbours 4 O at 1.58–1.69 Å
S: neighbours 4 O at 1.45–1.48 Å
O: neighbours 0 to 1 S at 1.45–1.48 Å, 0 to 4 Na at 2.19–3.04 Å, 0 to 2 La at 2.28–3.10 Å, 0 to 1 Si at 1.58–1.69 Å, 0 to 1 Nb at 1.83–2.30 Å
Volume 1097.6 Å³ per formula unit, formation energy −2.875 eV/atom

Cs2CuCr4H4O16
Space group P-1 (No. 2), 27 atoms in the conventional cell
Cell: a = 7.549 Å, b = 7.639 Å, c = 7.701 Å, α = 60.59 °, β = 86.55 °, γ = 88.88 °
Cs ×2 at 0.1949 0.7769 0.5114
Cr ×2 at 0.1130 0.7354 0.0468
Cr ×2 at 0.3238 0.3335 0.2300
Cu ×1 at 0.5000 0.0000 0.0000
H ×2 at 0.2698 0.2178 0.7609
H ×2 at 0.5622 0.6584 0.2548
O ×2 at 0.6012 0.7872 0.2398
O ×2 at 0.0374 0.3282 0.7731
O ×2 at 0.3969 0.1715 0.1659
O ×2 at 0.0352 0.8832 0.8350
O ×2 at 0.7198 0.1580 0.9091
O ×2 at 0.8049 0.4781 0.9621
O ×2 at 0.5132 0.5551 0.7338
O ×2 at 0.1993 0.2201 0.4324
Volume 386.1 Å³ per formula unit, formation energy −1.582 eV/atom

CrHSe3O8
Space group P2_1/c (No. 14), 52 atoms in the conventional cell
Cell: a = 7.144 Å, b = 12.091 Å, c = 10.361 Å, β = 131.68 °
Cr ×4 at 0.0582 0.6649 0.3850
H ×4 at 0.3653 0.2229 0.7868
Se ×4 at 0.4798 0.3441 0.0149
Se ×4 at 0.9390 0.1267 0.4372
Se ×4 at 0.3399 0.4411 0.5952
O ×4 at 0.5993 0.7072 0.8822
O ×4 at 0.2658 0.2532 0.8125
O ×4 at 0.3710 0.9324 0.6816
O ×4 at 0.3588 0.5740 0.5585
O ×4 at 0.1696 0.4495 0.6531
O ×4 at 0.9026 0.2633 0.4267
O ×4 at 0.0174 0.5933 0.1975
O ×4 at 0.2483 0.7878 0.4027
Volume 167.1 Å³ per formula unit, formation energy −1.121 eV/atom

MgTb4Al2Fe2O12
Space group P1 (No. 1), 21 atoms in the conventional cell
Cell: a = 5.291 Å, b = 5.804 Å, c = 8.097 Å, α = 92.78 °, β = 94.27 °, γ = 90.48 °
Tb ×1 at 0.4657 0.4148 0.2780
Tb ×1 at 0.0393 0.9100 0.2523
Tb ×1 at 0.5532 0.5911 0.7192
Tb ×1 at 0.9754 0.1280 0.7198
Mg ×1 at 0.1077 0.7195 0.8940
Al ×1 at 0.9967 0.5361 0.4991
Al ×1 at 0.5368 0.0570 0.9712
Fe ×1 at 0.9579 0.3702 0.0899
Fe ×1 at 0.4967 0.0026 0.5055
O ×1 at 0.6870 0.0987 0.1843
O ×1 at 0.8607 0.5563 0.2814
O ×1 at 0.3379 0.9343 0.7835
O ×1 at 0.1267 0.4885 0.7169
O ×1 at 0.2275 0.1442 0.0612
O ×1 at 0.2945 0.6861 0.4561
O ×1 at 0.8115 0.8182 0.5538
O ×1 at 0.6901 0.3108 0.8930
O ×1 at 0.7841 0.8524 0.9037
O ×1 at 0.7183 0.3346 0.5361
O ×1 at 0.2042 0.1956 0.4405
O ×1 at 0.2532 0.6367 0.0997
Volume 247.7 Å³ per formula unit, formation energy −3.100 eV/atom

Li4Fe3VO8
Space group R-3m (No. 166), 48 atoms in the conventional cell
Cell: a = 5.850 Å, c = 14.415 Å
Li ×9 at 0.1667 0.8333 0.8333
Li ×3 at 0.6667 0.3333 0.8333
V ×3 at 0.0000 0.0000 0.0000
Fe ×9 at 0.0000 0.5000 0.0000
O ×18 at 0.4983 0.5017 0.7433
O ×6 at 0.0000 0.0000 0.7427
Volume 142.4 Å³ per formula unit, formation energy −2.102 eV/atom
Same arrangement of atoms: Li4Ni3TeO8, Li4Cr3TiO8, Li4Cu3TeO8, Li4MgCo3O8

Li3CuO3
Space group P4_2/mnm (No. 136), 28 atoms in the conventional cell
Cell: a = 8.680 Å, c = 3.539 Å
Li ×4 at 0.8314 0.1686 0.5000
Li ×8 at 0.6425 0.1019 0.0000
Cu ×4 at 0.1128 0.1128 0.0000
O ×4 at 0.1015 0.8985 0.0000
O ×8 at 0.8877 0.6785 0.0000
Volume 66.7 Å³ per formula unit, formation energy −1.662 eV/atom
Same arrangement of atoms: Li3AuO3, Li3CoO3, Li3FeO3, Li3MnO3

## Crystal structures (±5 kJ/mol per atom)

YbEuTl2
Space group Fm-3m (No. 225), 16 atoms in the conventional cell
Cell: a = 7.768 Å
Yb ×4 at 0.0000 0.5000 0.5000
Eu ×4 at 0.0000 0.5000 0.0000
Tl ×8 at 0.7500 0.7500 0.2500
Volume 117.2 Å³ per formula unit, formation energy -216 kJ/mol
Same arrangement of atoms: SrCaAg2, PrHoZn2, SmYZn2

---

Os5C16O16
Space group P3_121 (No. 152), 111 atoms in the conventional cell
Cell: a = 9.134 Å, c = 24.516 Å
Os ×6 at 0.7590 0.6000 0.4224
Os ×6 at 0.8538 0.3315 0.1977
Os ×3 at 0.8717 0.8717 0.5000
C ×6 at 0.7805 0.9855 0.4543
C ×6 at 0.1822 0.9033 0.9779
C ×6 at 0.5924 0.3898 0.3928
C ×6 at 0.8480 0.5345 0.1987
C ×6 at 0.5673 0.9469 0.5875
C ×6 at 0.0515 0.1084 0.7819
C ×6 at 0.6168 0.2026 0.1817
C ×6 at 0.8122 0.3001 0.2747
O ×6 at 0.2760 0.7718 0.6804
O ×6 at 0.2421 0.3190 0.9047
O ×6 at 0.1567 0.8143 0.1336
O ×6 at 0.0601 0.2055 0.3516
O ×6 at 0.4724 0.1274 0.1779
O ×6 at 0.2215 0.7349 0.2910
O ×6 at 0.8309 0.8319 0.9139
O ×6 at 0.4518 0.5123 0.7387
Volume 590.4 Å³ per formula unit, formation energy -2375 kJ/mol

---

Ag2NClO3
Space group Pnma (No. 62), 28 atoms in the conventional cell
Cell: a = 6.516 Å, b = 5.048 Å, c = 12.440 Å
Ag ×4 at 0.2606 0.2500 0.5368
Ag ×4 at 0.8543 0.2500 0.2454
N ×4 at 0.6518 0.7500 0.1481
Cl ×4 at 0.8878 0.7500 0.9124
O ×4 at 0.3018 0.7500 0.2894
O ×8 at 0.4248 0.0356 0.8831
Volume 102.3 Å³ per formula unit, formation energy -263 kJ/mol

---

HfV2Ga4
Space group I4/mmm (No. 139), 14 atoms in the conventional cell
Cell: a = 6.421 Å, c = 5.184 Å
Hf ×2 at 0.5000 0.5000 0.5000
V ×4 at 0.5000 0.0000 0.7500
Ga ×8 at 0.3027 0.3027 0.0000
Volume 106.9 Å³ per formula unit, formation energy -288 kJ/mol
Same arrangement of atoms: ErTi2Ga4, TbTi2Ga4, CaAu4Cd2, ScV2Ga4